Relaxed crystal structure (calculated, machine-learned potential, ±3 kJ/mol per atom)

### ZnSnGe2O6
Space group P2_1/c (No. 14), 40 atoms in the conventional cell
Cell: a = 11.906 Å, b = 9.425 Å, c = 5.212 Å, β = 100.80 °
Zn ×4 at 0.1574 0.4761 0.3559; neighbours 3 O at 1.86–2.14 Å, 1 Sn at 2.65 Å
Sn ×4 at 0.2946 0.3897 0.0403; neighbours 4 O at 1.98–2.30 Å, 1 Zn at 2.65 Å
Ge ×4 at 0.1120 0.6606 0.8050; neighbours 4 O at 1.68–1.82 Å
Ge ×4 at 0.4772 0.6602 0.2098; neighbours 4 O at 1.72–1.79 Å
O ×4 at 0.4136 0.7411 0.4429; neighbours 2 Ge at 1.73 Å
O ×4 at 0.1464 0.6746 0.1555; neighbours 2 Ge at 1.80–1.82 Å, 1 Zn at 2.14 Å
O ×4 at 0.4398 0.0165 0.6990; neighbours 1 Ge at 1.72 Å, 1 Sn at 1.98 Å
O ×4 at 0.2057 0.9660 0.2202; neighbours 1 Ge at 1.75 Å, 1 Zn at 1.96 Å, 1 Sn at 2.26 Å
O ×4 at 0.9735 0.6348 0.6738; neighbours 1 Ge at 1.68 Å, 1 Zn at 1.86 Å
O ×4 at 0.6289 0.6848 0.2579; neighbours 1 Ge at 1.79 Å, 2 Sn at 2.07–2.30 Å
Volume 143.6 Å³ per formula unit, formation energy -1633 kJ/mol

Relaxed crystal structures

### Sr2GeO4
Space group P2_1/c (No. 14), 28 atoms in the conventional cell
Cell: a = 5.815 Å, b = 7.181 Å, c = 11.032 Å, β = 116.84 °
Sr ×4 at 0.7985 0.3470 0.5706; neighbours 8 O at 2.37–3.30 Å
Sr ×4 at 0.5183 0.9974 0.3000; neighbours 8 O at 2.52–2.77 Å
Ge ×4 at 0.8474 0.7833 0.5821; neighbours 4 O at 1.73–1.77 Å
O ×4 at 0.7747 0.0180 0.5609; neighbours 1 Ge at 1.73 Å, 3 Sr at 2.37–2.76 Å
O ×4 at 0.7653 0.6708 0.4251; neighbours 1 Ge at 1.77 Å, 5 Sr at 2.52–3.30 Å
O ×4 at 0.6443 0.6691 0.6382; neighbours 1 Ge at 1.76 Å, 4 Sr at 2.52–2.77 Å
O ×4 at 0.1735 0.7474 0.6918; neighbours 1 Ge at 1.75 Å, 4 Sr at 2.52–3.05 Å
Volume 102.8 Å³ per formula unit, formation energy -1947 kJ/mol

### SrGeO3
Space group Pm-3m (No. 221), 5 atoms in the conventional cell
Cell: a = 3.777 Å
Sr ×1 at 0.5000 0.5000 0.5000; neighbours 12 O at 2.67 Å
Ge ×1 at 0.0000 0.0000 0.0000; neighbours 6 O at 1.89 Å
O ×3 at 0.0000 0.0000 0.5000; neighbours 2 Ge at 1.89 Å, 4 Sr at 2.67 Å
Volume 53.9 Å³ per formula unit, formation energy -1249 kJ/mol

### SrGeO3
Space group P-62m (No. 189), 15 atoms in the conventional cell
Cell: a = 6.909 Å, c = 5.706 Å
Sr ×3 at 0.0000 0.3353 0.0000; neighbours 8 O at 2.44–2.92 Å
Ge ×3 at 0.2702 0.2702 0.5000; neighbours 4 O at 1.71–1.78 Å
O ×3 at 0.7574 0.7574 0.5000; neighbours 2 Ge at 1.78 Å, 2 Sr at 2.92 Å
O ×6 at 0.3638 0.3638 0.7778; neighbours 1 Ge at 1.71 Å, 3 Sr at 2.44–2.73 Å
Volume 78.6 Å³ per formula unit, formation energy -1227 kJ/mol

### Sr3GeO5
Space group P4/ncc (No. 130), 36 atoms in the conventional cell, origin choice 2
Cell: a = 7.041 Å, c = 11.063 Å
Sr ×4 at 0.2500 0.2500 0.0119; neighbours 10 O at 2.44–3.38 Å
Sr ×8 at 0.4440 0.9440 0.2500; neighbours 8 O at 2.46–3.18 Å
Ge ×4 at 0.2500 0.7500 0.0000; neighbours 4 O at 1.75 Å
O ×4 at 0.2500 0.2500 0.2916; neighbours 6 Sr at 2.44–3.09 Å
O ×16 at 0.4245 0.8371 0.9022; neighbours 1 Ge at 1.75 Å, 5 Sr at 2.46–3.38 Å
Volume 137.1 Å³ per formula unit, formation energy -2534 kJ/mol

### Sr2TbGeO6
Space group Fm-3m (No. 225), 40 atoms in the conventional cell
Cell: a = 7.990 Å
Sr ×8 at 0.7500 0.2500 0.7500; neighbours 12 O at 2.83 Å
Tb ×4 at 0.5000 0.0000 0.0000; neighbours 6 O at 2.11 Å
Ge ×4 at 0.5000 0.0000 0.5000; neighbours 6 O at 1.88 Å
O ×24 at 0.2359 0.0000 0.0000; neighbours 1 Ge at 1.88 Å, 1 Tb at 2.11 Å, 4 Sr at 2.83 Å
Volume 127.5 Å³ per formula unit, formation energy -2883 kJ/mol

### SrTiGeO5
Space group P2_1/c (No. 14), 32 atoms in the conventional cell
Cell: a = 6.770 Å, b = 9.040 Å, c = 7.231 Å, β = 113.69 °
Sr ×4 at 0.7535 0.9194 0.2426; neighbours 9 O at 2.44–3.38 Å
Ti ×4 at 0.7493 0.2458 0.4804; neighbours 6 O at 1.74–2.03 Å
Ge ×4 at 0.7482 0.5629 0.2471; neighbours 4 O at 1.75 Å
O ×4 at 0.9433 0.8185 0.9156; neighbours 1 Ge at 1.76 Å, 1 Ti at 2.02 Å, 2 Sr at 2.56–3.24 Å
O ×4 at 0.1533 0.5436 0.8994; neighbours 1 Ge at 1.75 Å, 1 Ti at 2.02 Å, 2 Sr at 2.50–2.65 Å
O ×4 at 0.5540 0.6842 0.0835; neighbours 1 Ge at 1.76 Å, 1 Ti at 1.99 Å, 2 Sr at 2.53–3.38 Å
O ×4 at 0.7515 0.3103 0.7506; neighbours 2 Ti at 1.74–2.03 Å, 1 Sr at 2.44 Å
O ×4 at 0.6489 0.4537 0.3911; neighbours 1 Ge at 1.75 Å, 1 Ti at 2.01 Å, 2 Sr at 2.52–2.61 Å
Volume 101.3 Å³ per formula unit, formation energy -2269 kJ/mol

### Sr3Tm2Ge3O12
Space group Ia-3d (No. 230), 160 atoms in the conventional cell
Cell: a = 13.003 Å
Sr ×24 at 0.1250 0.0000 0.2500; neighbours 8 O at 2.54–2.67 Å
Tm ×16 at 0.5000 0.5000 0.5000; neighbours 6 O at 2.22 Å
Ge ×24 at 0.3750 0.0000 0.2500; neighbours 4 O at 1.77 Å
O ×96 at 0.5919 0.6985 0.7893; neighbours 1 Ge at 1.77 Å, 1 Tm at 2.22 Å, 2 Sr at 2.54–2.67 Å
Volume 274.8 Å³ per formula unit, formation energy -5900 kJ/mol

### Sr2ZnGe2O7
Space group P-42_1m (No. 113), 24 atoms in the conventional cell
Cell: a = 8.124 Å, c = 5.307 Å
Sr ×4 at 0.6651 0.1651 0.0065; neighbours 8 O at 2.56–2.85 Å
Zn ×2 at 0.0000 0.0000 0.5000; neighbours 4 O at 1.94 Å
Ge ×4 at 0.8573 0.3573 0.4511; neighbours 4 O at 1.72–1.78 Å
O ×8 at 0.6791 0.4182 0.2921; neighbours 1 Ge at 1.75 Å, 1 Zn at 1.94 Å, 2 Sr at 2.56–2.85 Å
O ×4 at 0.8617 0.3617 0.7744; neighbours 1 Ge at 1.72 Å, 3 Sr at 2.57–2.73 Å
O ×2 at 0.5000 0.0000 0.6811; neighbours 2 Ge at 1.78 Å, 2 Sr at 2.56 Å
Volume 175.1 Å³ per formula unit, formation energy -2955 kJ/mol